## Lowest-energy products of mixtures of solids, 0 K (calculated, from a machine-learned potential)

Tb2Te3 + Sm2Te3: no products of lower energy found
TlCl + Fe: no products of lower energy found
DyF3 + SrF2: no products of lower energy found
YI3 + 3 Na = Y + 3 NaI   -238 ± 13 kJ/mol

Tb2Te3 + 3 Sr → 2 Tb + 3 SrTe   -383 ± 30 kJ/mol
ZnCl2 + 2 CsCl → Cs2ZnCl4   -68 ± 5 kJ/mol

## Tellurides of Tb (±0.03 eV per atom of the compound)

- TbTe: Te per Tb 1.00, formation energy per Tb −3.12 eV, formation energy per Te −3.12 eV
- Tb2Te3: Te per Tb 1.50, formation energy per Tb −4.08 eV, formation energy per Te −2.72 eV
- Tb5Te9: Te per Tb 1.80, formation energy per Tb −4.21 eV, formation energy per Te −2.34 eV
- TbTe2: Te per Tb 2.00, formation energy per Tb −4.17 eV, formation energy per Te −2.08 eV
- TbTe3: Te per Tb 3.00, formation energy per Tb −4.39 eV, formation energy per Te −1.46 eV

2 TbTe + Te → Tb2Te3: −1.92 ± 0.19 eV, or −1.92 per Te
5 Tb2Te3 + 3 Te → 2 Tb5Te9: −1.28 ± 1.1 eV, or −0.43 per Te

## Lowest-energy products of mixtures of solids, 0 K

6 Tb2Te3 + 6 SiTe2 ⟶ 6 Si + Tb5Te9 + 7 TbTe3
Formation energies (eV): Tb2Te3 -8.1573; SiTe2 0.0766; Si 0.0000; Tb5Te9 -21.0330; TbTe3 -4.3887.
ΔE = 6×(0.0000) + 1×(-21.0330) + 7×(-4.3887) − 6×(-8.1573) − 6×(0.0766) ≈ -3.27 ± 1.5 eV

ReSe2 + 4 Li ⟶ Re + 2 Li2Se
Formation energies (eV): ReSe2 -1.34; Li 0.00; Re 0.00; Li2Se -4.36.
ΔE = 1×(0.00) + 2×(-4.36) − 1×(-1.34) − 4×(0.00) = -7.38 ± 0.3 eV

Sb2O3 + 2 Gd ⟶ 2 Sb + Gd2O3
Formation energies (eV): Sb2O3 -7.41; Gd 0.00; Sb 0.00; Gd2O3 -19.06.
ΔE = 2×(0.00) + 1×(-19.06) − 1×(-7.41) − 2×(0.00) = -11.65 ± 0.14 eV

Tb2Te3 + Rb2Te: no products of lower energy found

TlBr + Ga: no products of lower energy found

HgCl2 + CeCl3: no products of lower energy found

Tb2Te3 + Al2Te3: no products of lower energy found
6 PdI2 + 7 Al -> 4 AlI3 + 3 Pd2Al   -361 ± 11 kcal/mol
MoF6 + 2 Tb -> Mo + 2 TbF3   -423 ± 4 kcal/mol

## Crystal structures (±0.05 eV/atom)

Tb2TiO5
Space group P1 (No. 1), 64 atoms in the conventional cell
Cell: a = 7.225 Å, b = 7.259 Å, c = 18.091 Å, α = 88.88 °, β = 88.64 °, γ = 61.74 °
Tb: neighbours 6 to 8 O at 2.13–3.04 Å
Ti: neighbours 5 to 6 O at 1.80–2.47 Å
O: neighbours 0 to 3 Ti at 1.80–2.47 Å, 1 to 4 Tb at 2.13–3.04 Å
Volume 104.4 Å³ per formula unit, formation energy -3.622 eV/atom

BaYI5
Space group C2/c (No. 15), 28 atoms in the conventional cell
Cell: a = 6.306 Å, b = 21.493 Å, c = 7.644 Å, β = 93.34 °
Ba ×4 at 0.5000 0.8284 0.7500; neighbours 10 I at 3.55–3.92 Å
Y ×4 at 0.5000 0.5780 0.7500; neighbours 8 I at 3.09–3.36 Å
I ×8 at 0.2467 0.9681 0.5979; neighbours 2 Y at 3.09–3.16 Å, 1 Ba at 3.57 Å
I ×8 at 0.0043 0.8095 0.9954; neighbours 1 Y at 3.10 Å, 3 Ba at 3.55–3.76 Å
I ×4 at 0.0000 0.6318 0.7500; neighbours 2 Y at 3.36 Å, 2 Ba at 3.92 Å
Volume 258.6 Å³ per formula unit, formation energy -1.773 eV/atom

Eu3Si6N4O9
Space group P3 (No. 143), 22 atoms in the conventional cell
Cell: a = 7.078 Å, c = 6.532 Å
Eu ×1 at 0.3333 0.6667 0.5320; neighbours 6 O at 2.59–2.69 Å, 2 N at 3.18–3.35 Å
Eu ×1 at 0.6667 0.3333 0.4084; neighbours 9 O at 2.57–3.09 Å
Eu ×1 at 0.0000 0.0000 0.3704; neighbours 6 O at 2.54–2.71 Å
Si ×3 at 0.2664 0.0450 0.8379; neighbours 2 O at 1.59–1.64 Å, 2 N at 1.72–1.74 Å
Si ×3 at 0.0759 0.6283 0.0645; neighbours 2 O at 1.60–1.64 Å, 2 N at 1.72 Å
N ×1 at 0.3333 0.6667 0.0187; neighbours 3 Si at 1.73 Å, 2 Eu at 3.18–3.35 Å
N ×3 at 0.0399 0.7947 0.8973; neighbours 3 Si at 1.72–1.74 Å
O ×3 at 0.9163 0.3699 0.0082; neighbours 2 Si at 1.64 Å, 1 Eu at 3.09 Å
O ×3 at 0.0387 0.6679 0.2980; neighbours 1 Si at 1.60 Å, 3 Eu at 2.54–2.61 Å
O ×3 at 0.3342 0.0415 0.6061; neighbours 1 Si at 1.59 Å, 3 Eu at 2.57–2.71 Å
Volume 283.3 Å³ per formula unit, formation energy -2.695 eV/atom

Tb2Ni17
Space group P6_3/mmc (No. 194), 38 atoms in the conventional cell
Cell: a = 8.249 Å, c = 7.989 Å
Tb ×2 at 0.0000 0.0000 0.7500; neighbours 18 Ni at 2.90–3.21 Å, 5 Tb at 3.99–4.76 Å
Tb ×2 at 0.3333 0.6667 0.7500; neighbours 20 Ni at 2.82–3.11 Å, 3 Tb at 4.76 Å
Ni ×12 at 0.3315 0.1657 0.0213; neighbours 9 Ni at 2.39–2.59 Å, 3 Tb at 2.99–3.21 Å
Ni ×12 at 0.9564 0.3279 0.7500; neighbours 10 Ni at 2.35–2.69 Å, 2 Tb at 2.90–2.96 Å
Ni ×4 at 0.3333 0.6667 0.1024; neighbours 13 Ni at 2.36–2.69 Å, 1 Tb at 2.82 Å
Ni ×6 at 0.0000 0.5000 0.5000; neighbours 10 Ni at 2.37–2.52 Å, 2 Tb at 3.11 Å
Volume 235.4 Å³ per formula unit, formation energy -0.183 eV/atom
Same arrangement of atoms: Nd2Ni17, Gd2Ni17, Dy2Ni17, Tm2Ni17

## Crystal structure (±0.05 eV per atom)

### TbTiFe11
Space group Imm2 (No. 44), 26 atoms in the conventional cell
Cell: a = 4.763 Å, b = 8.495 Å, c = 8.505 Å
Tb ×2 at 0.5000 0.0000 0.5058
Ti ×2 at 0.5000 0.0000 0.1324
Fe ×2 at 0.0000 0.0000 0.7302
Fe ×2 at 0.0000 0.0000 0.2744
Fe ×4 at 0.5000 0.2845 0.9993
Fe ×8 at 0.7489 0.2486 0.7512
Fe ×2 at 0.5000 0.0000 0.8543
Fe ×4 at 0.0000 0.8562 0.9999
Volume 172.1 Å³ per formula unit, formation energy -0.49 eV per formula unit

## Crystal structure (±0.03 eV/atom)

### Tb10Ti6O27
Space group Cm (No. 8), 86 atoms in the conventional cell
Cell: a = 12.713 Å, b = 7.236 Å, c = 12.533 Å, β = 110.99 °
Tb ×4 at 0.0186 0.7509 0.7663; neighbours 7 O at 2.23–2.57 Å
Tb ×2 at 0.0181 0.0000 0.5051; neighbours 8 O at 2.24–3.08 Å
Tb ×2 at 0.9782 0.5000 0.5073; neighbours 7 O at 2.12–3.19 Å
Tb ×4 at 0.0057 0.2486 0.2460; neighbours 7 O at 2.23–2.62 Å
Tb ×2 at 0.2479 0.5000 0.7310; neighbours 7 O at 2.19–2.52 Å
Tb ×2 at 0.0133 0.0000 0.9979; neighbours 8 O at 2.19–3.24 Å
Tb ×2 at 0.7569 0.0000 0.2216; neighbours 7 O at 2.19–2.37 Å
Tb ×2 at 0.7491 0.5000 0.2670; neighbours 7 O at 2.13–3.16 Å
Ti ×4 at 0.7600 0.2561 0.0029; neighbours 6 O at 1.87–2.13 Å
Ti ×2 at 0.9992 0.5000 0.9945; neighbours 6 O at 1.92–2.06 Å
Ti ×2 at 0.2470 0.0000 0.7446; neighbours 6 O at 1.83–2.26 Å
Ti ×4 at 0.7495 0.7619 0.4930; neighbours 6 O at 1.87–2.17 Å
O ×4 at 0.2437 0.1852 0.6435; neighbours 2 Ti at 1.83–1.99 Å, 2 Tb at 2.52–3.08 Å
O ×2 at 0.7763 0.0000 0.0404; neighbours 2 Ti at 1.90 Å, 2 Tb at 2.37–3.24 Å
O ×2 at 0.9317 0.0000 0.8111; neighbours 4 Tb at 2.19–2.29 Å
O ×4 at 0.0859 0.6987 0.9656; neighbours 2 Ti at 1.92–2.13 Å, 2 Tb at 2.36–2.46 Å
O ×4 at 0.9111 0.2221 0.5533; neighbours 1 Ti at 1.92 Å, 3 Tb at 2.32–2.53 Å
O ×4 at 0.8161 0.2888 0.1803; neighbours 1 Ti at 2.09 Å, 3 Tb at 2.21–2.34 Å
O ×2 at 0.4090 0.0000 0.8277; neighbours 2 Ti at 1.95–1.99 Å, 2 Tb at 2.57 Å
O ×2 at 0.7761 0.5000 0.4601; neighbours 2 Ti at 1.99 Å, 2 Tb at 2.32–2.42 Å
O ×2 at 0.0845 0.0000 0.7028; neighbours 1 Ti at 1.94 Å, 3 Tb at 2.25–2.31 Å
O ×4 at 0.2190 0.2492 0.8403; neighbours 2 Ti at 1.91–2.26 Å, 2 Tb at 2.38 Å
O ×4 at 0.0670 0.2758 0.4404; neighbours 1 Ti at 2.17 Å, 3 Tb at 2.29–2.32 Å
O ×2 at 0.0619 0.5000 0.6876; neighbours 4 Tb at 2.12–2.23 Å
O ×2 at 0.9393 0.0000 0.3141; neighbours 4 Tb at 2.19–2.28 Å
O ×4 at 0.9126 0.7230 0.0233; neighbours 2 Ti at 1.87–2.06 Å, 2 Tb at 2.46–2.62 Å
O ×2 at 0.0616 0.5000 0.1599; neighbours 1 Ti at 1.94 Å, 3 Tb at 2.32–2.35 Å
O ×2 at 0.2413 0.5000 0.5492; neighbours 2 Ti at 1.88 Å, 2 Tb at 2.25–3.19 Å
O ×4 at 0.7126 0.2118 0.3351; neighbours 1 Ti at 1.87 Å, 3 Tb at 2.29–2.48 Å
O ×2 at 0.0708 0.0000 0.1845; neighbours 4 Tb at 2.13–2.23 Å
O ×2 at 0.6972 0.5000 0.0010; neighbours 2 Ti at 1.93 Å, 2 Tb at 2.32–3.16 Å
Volume 538.2 Å³ per formula unit, formation energy -3.612 eV/atom

## Polymorphs of Tb2TiO5 (±7 meV/atom)

A) P1, 104.4 Å³ per formula unit, relative energy 100 meV/atom; a = 7.225 Å, b = 7.259 Å, c = 18.091 Å, α = 88.9 °, β = 88.6 °, γ = 61.7 °
   Tb: 6 to 8 O at 2.13–3.04 Å
   Ti: 5 to 6 O at 1.80–2.47 Å
   O: 0 to 3 Ti at 1.80–2.47 Å, 1 to 4 Tb at 2.13–3.04 Å
B) Pnma, 103.7 Å³ per formula unit, relative energy 35 meV/atom; a = 7.439 Å, b = 3.613 Å, c = 15.432 Å
   Tb: 6 to 8 O at 2.21–3.18 Å
   Ti: 6 O at 1.82–2.52 Å
   O: 1 to 4 Tb at 2.21–3.18 Å, 0 to 3 Ti at 1.82–2.52 Å
C) Pnma, 108.0 Å³ per formula unit, relative energy 0 meV/atom; a = 10.360 Å, b = 3.706 Å, c = 11.249 Å
   Tb: 7 O at 2.28–2.39 Å
   Ti: 5 O at 1.77–1.95 Å
   O: 0 to 2 Ti at 1.77–1.95 Å, 2 to 4 Tb at 2.28–2.39 Å